Lowest-energy products of mixtures of solids, 0 K (computed)

Pm2S3 + HfS2: no products of lower energy found
ErI3 + Mg: no products of lower energy found
2 Tl2Te3 + 3 Hf → 4 Tl + 3 HfTe2   -167 ± 11 kcal/mol